## Median bond lengths in relaxed crystals (calculated)

bond   neighbours  average length, median (Å)  average length, middle 80% (Å)  crystals  example
Li–Br  6           2.70                        2.65–2.75                       61        Li3ErBr6
Na–Br  6           2.83                        2.79–2.96                       68        Rb2NaNdBr6
K–Br   6           3.04                        3.01–3.19                       42        Cs2KAlBr6
Rb–Br  6           3.14                        3.12–3.32                       36        RbK2AsBr6
Cs–Br  6           3.29                        3.27–3.53                       22        CsBr